Relaxed crystal structures (calculated, ±1.2 kcal/mol per atom)

### MnH21C7NS3
Space group P-1 (No. 2), 66 atoms in the conventional cell
Cell: a = 8.869 Å, b = 9.339 Å, c = 9.753 Å, α = 78.04 °, β = 86.90 °, γ = 65.38 °
Mn ×2 at 0.9534 0.5872 0.3617
H ×2 at 0.3545 0.2408 0.7083
H ×2 at 0.5632 0.8747 0.9172
H ×2 at 0.4982 0.8423 0.6396
H ×2 at 0.6117 0.0423 0.8456
H ×2 at 0.8691 0.1279 0.2459
H ×2 at 0.3752 0.9216 0.3879
H ×2 at 0.9429 0.1477 0.0725
H ×2 at 0.2058 0.9835 0.5002
H ×2 at 0.6957 0.7804 0.4599
H ×2 at 0.3651 0.3674 0.3219
H ×2 at 0.8491 0.6822 0.8553
H ×2 at 0.7467 0.8887 0.3016
H ×2 at 0.5246 0.2852 0.2055
H ×2 at 0.7792 0.0864 0.1099
H ×2 at 0.2803 0.5047 0.9744
H ×2 at 0.5750 0.3058 0.3719
H ×2 at 0.9828 0.9521 0.1752
H ×2 at 0.2777 0.1043 0.0023
H ×2 at 0.7280 0.4655 0.2189
H ×2 at 0.0855 0.2283 0.3587
H ×2 at 0.8115 0.0938 0.6472
C ×2 at 0.2408 0.9772 0.3924
C ×2 at 0.1052 0.9219 0.8489
C ×2 at 0.5086 0.7215 0.6851
C ×2 at 0.7855 0.8107 0.8127
C ×2 at 0.7322 0.7798 0.3514
C ×2 at 0.3377 0.0840 0.1039
C ×2 at 0.3430 0.4718 0.8792
S ×2 at 0.1037 0.6140 0.5209
S ×2 at 0.4677 0.6607 0.1180
S ×2 at 0.9953 0.6177 0.1475
N ×2 at 0.1743 0.1420 0.3107
Volume 359.0 Å³ per formula unit, formation energy -92 kcal/mol

### Te
Space group P3_221 (No. 154), 3 atoms in the conventional cell
Cell: a = 4.406 Å, c = 5.913 Å
Te ×3 at 0.0000 0.2673 0.8333
Volume 33.1 Å³ per formula unit, formation energy 0 kcal/mol

### Ho5Ge2Sb2
Space group Cmce (No. 64), 36 atoms in the conventional cell
Cell: a = 14.915 Å, b = 7.814 Å, c = 7.824 Å
Ho ×16 at 0.1277 0.6625 0.6618
Ho ×4 at 0.5000 0.0000 0.0000
Ge ×8 at 0.0000 0.8590 0.8597
Sb ×8 at 0.2042 0.5000 0.0000
Volume 228.0 Å³ per formula unit, formation energy -235 kcal/mol

### SrCo2H4As2O10
Space group P2_1/c (No. 14), 76 atoms in the conventional cell
Cell: a = 7.470 Å, b = 12.810 Å, c = 9.085 Å, β = 114.16 °
Sr ×4 at 0.4928 0.1294 0.7436
Co ×4 at 0.0072 0.2509 0.0038
Co ×2 at 0.0000 0.5000 0.0000
Co ×2 at 0.0000 0.5000 0.5000
As ×4 at 0.7197 0.1332 0.1692
As ×4 at 0.7182 0.8819 0.6790
H ×4 at 0.6107 0.4132 0.9035
H ×4 at 0.9332 0.8751 0.2054
H ×4 at 0.1750 0.8716 0.3819
H ×4 at 0.7370 0.8721 0.0356
O ×4 at 0.5010 0.8596 0.9826
O ×4 at 0.2583 0.2738 0.7138
O ×4 at 0.9493 0.3761 0.1102
O ×4 at 0.7675 0.2578 0.7844
O ×4 at 0.4724 0.8880 0.5422
O ×4 at 0.2675 0.9687 0.7073
O ×4 at 0.7547 0.9926 0.7848
O ×4 at 0.1767 0.1228 0.4524
O ×4 at 0.8844 0.3768 0.5852
O ×4 at 0.1175 0.1245 0.9166
Volume 198.3 Å³ per formula unit, formation energy -725 kcal/mol

### Li3CoSiCO7
Space group P2_1/m (No. 11), 26 atoms in the conventional cell
Cell: a = 4.959 Å, b = 6.177 Å, c = 8.327 Å, β = 95.51 °
Li ×2 at 0.7859 0.7500 0.3932
Li ×4 at 0.2625 0.9840 0.2273
Co ×2 at 0.7991 0.2500 0.1651
Si ×2 at 0.7193 0.7500 0.0812
C ×2 at 0.6879 0.2500 0.4638
O ×2 at 0.3856 0.7500 0.3928
O ×2 at 0.9364 0.2500 0.4360
O ×2 at 0.5074 0.2500 0.3408
O ×4 at 0.8251 0.9502 0.1990
O ×2 at 0.3884 0.7500 0.0546
O ×2 at 0.1646 0.2500 0.0913
Volume 127.0 Å³ per formula unit, formation energy -646 kcal/mol

### Mo2Fe
Space group Fmmm (No. 69), 12 atoms in the conventional cell
Cell: a = 3.130 Å, b = 4.260 Å, c = 12.878 Å
Fe ×4 at 0.0000 0.5000 0.5000
Mo ×8 at 0.5000 0.0000 0.8378
Volume 42.9 Å³ per formula unit, formation energy 6 kcal/mol